Relaxed crystal structures (calculated, machine-learned potential, ±1.2 kcal/mol per atom)

### LiPtAl2
Space group Fm-3m (No. 225), 16 atoms in the conventional cell
Cell: a = 6.027 Å
Li ×4 at 0.0000 0.5000 0.5000
Al ×8 at 0.2500 0.7500 0.7500
Pt ×4 at 0.5000 0.0000 0.0000
Volume 54.7 Å³ per formula unit, formation energy -76 kcal/mol
Same arrangement of atoms: Sc2RhCu, Ir2ZnGa, MnFe2Ge, ScPd2Sn

---

### VC
Space group Fm-3m (No. 225), 8 atoms in the conventional cell
Cell: a = 4.151 Å
V ×4 at 0.5000 0.0000 0.5000
C ×4 at 0.0000 0.0000 0.5000
Volume 17.9 Å³ per formula unit, formation energy -21 kcal/mol
Same arrangement of atoms: GdAs, NdBi, NpBi, CrC